# Solid-state reactions, energies at 0 K (calculated, from a machine-learned potential)

3 BeCl2 + 2 ScF3 → 3 BeF2 + 2 ScCl3
Formation energies (kJ/mol): BeCl2 -500.83; ScF3 -1652.67; BeF2 -1035.07; ScCl3 -950.99.
ΔE = 3×(-1035.07) + 2×(-950.99) − 3×(-500.83) − 2×(-1652.67) ≈ -199 ± 12 kJ/mol

3 Na2S + Gd2Te3 → 3 Na2Te + Gd2S3
Formation energies (kJ/mol): Na2S -371.7; Gd2Te3 -790.6; Na2Te -321.5; Gd2S3 -1155.3.
ΔE = 3×(-321.5) + 1×(-1155.3) − 3×(-371.7) − 1×(-790.6) ≈ -214 ± 40 kJ/mol

2 La2Te3 + 3 HfCl4 → 4 LaCl3 + 3 HfTe2
Formation energies (kJ/mol): La2Te3 -882.214; HfCl4 -1003.129; LaCl3 -1075.607; HfTe2 -286.625.
ΔE = 4×(-1075.607) + 3×(-286.625) − 2×(-882.214) − 3×(-1003.129) ≈ -388 ± 70 kJ/mol

3 AgBr + GaN → Ag3N + GaBr3
Formation energies (kJ/mol): AgBr -93.9; GaN -131.9; Ag3N 318.7; GaBr3 -373.4.
ΔE = 1×(318.7) + 1×(-373.4) − 3×(-93.9) − 1×(-131.9) ≈ 359 ± 30 kJ/mol

3 CaO + Lu2Te3 → 3 CaTe + Lu2O3
Formation energies (kJ/mol): CaO -635.3; Lu2Te3 -761.1; CaTe -365.5; Lu2O3 -1917.4.
ΔE = 3×(-365.5) + 1×(-1917.4) − 3×(-635.3) − 1×(-761.1) ≈ -347 ± 30 kJ/mol

3 Li2O + Sc2Se3 → 3 Li2Se + Sc2O3
Formation energies (kJ/mol): Li2O -601.0; Sc2Se3 -950.3; Li2Se -420.7; Sc2O3 -1922.5.
ΔE = 3×(-420.7) + 1×(-1922.5) − 3×(-601.0) − 1×(-950.3) ≈ -431 ± 40 kJ/mol

---

3 BeCl2 + La2Te3 -> 3 BeTe + 2 LaCl3   -21 ± 10 kcal/mol
Mg3N2 + 3 ZnS -> 3 MgS + Zn3N2   2 ± 9 kcal/mol